## Relaxed crystal structures (computed, ±5 kJ/mol per atom)

### Li5Mg
Space group P-62m (No. 189), 6 atoms in the conventional cell
Cell: a = 5.304 Å, c = 5.029 Å
Li ×3 at 0.0000 0.6665 0.5000; neighbours 10 Li at 3.06 Å, 2 Mg at 3.07 Å
Li ×2 at 0.3333 0.6667 0.0000; neighbours 9 Li at 3.06 Å, 3 Mg at 3.06 Å
Mg ×1 at 0.0000 0.0000 0.0000; neighbours 12 Li at 3.06 Å
Volume 122.5 Å³ per formula unit, formation energy -10 kJ/mol

---

### Tb3Ni7P5
Space group Pm (No. 6), 60 atoms in the conventional cell
Cell: a = 16.295 Å, b = 3.779 Å, c = 16.305 Å, β = 119.93 °
Tb ×1 at 0.6441 0.0000 0.8778; neighbours 8 P at 2.86–3.64 Å, 9 Ni at 2.93–3.08 Å, 4 Tb at 3.78–3.88 Å
Tb ×1 at 0.2344 0.0000 0.3564; neighbours 8 P at 2.86–3.65 Å, 9 Ni at 2.93–3.08 Å, 4 Tb at 3.78–3.88 Å
Tb ×1 at 0.1226 0.0000 0.7642; neighbours 8 P at 2.88–3.74 Å, 10 Ni at 2.91–3.12 Å, 4 Tb at 3.78–3.86 Å
Tb ×1 at 0.3562 0.5000 0.1231; neighbours 8 P at 2.88–3.69 Å, 10 Ni at 2.92–3.08 Å, 4 Tb at 3.78–3.88 Å
Tb ×1 at 0.7663 0.5000 0.6451; neighbours 8 P at 2.93–3.69 Å, 10 Ni at 2.95–3.08 Å, 4 Tb at 3.78–3.90 Å
Tb ×1 at 0.8783 0.5000 0.2327; neighbours 8 P at 2.92–3.69 Å, 10 Ni at 2.94–3.06 Å, 4 Tb at 3.78–3.90 Å
Tb ×1 at 0.4404 0.0000 0.6168; neighbours 7 P at 2.90–3.63 Å, 8 Ni at 2.94–3.10 Å, 6 Tb at 3.78–3.92 Å
Tb ×1 at 0.1769 0.0000 0.5598; neighbours 7 P at 2.89–3.64 Å, 8 Ni at 2.93–3.11 Å, 6 Tb at 3.78–3.92 Å
Tb ×1 at 0.3835 0.0000 0.8235; neighbours 7 P at 2.89–3.63 Å, 8 Ni at 2.94–3.10 Å, 6 Tb at 3.78–3.92 Å
Tb ×1 at 0.5601 0.5000 0.3837; neighbours 7 P at 2.90–3.62 Å, 8 Ni at 2.94–3.07 Å, 6 Tb at 3.78–3.92 Å
Tb ×1 at 0.8233 0.5000 0.4394; neighbours 7 P at 2.90–3.63 Å, 8 Ni at 2.93–3.09 Å, 6 Tb at 3.78–3.92 Å
Tb ×1 at 0.6164 0.5000 0.1761; neighbours 7 P at 2.90–3.62 Å, 8 Ni at 2.93–3.07 Å, 6 Tb at 3.78–3.92 Å
Ni ×1 at 0.5642 0.0000 0.0137; neighbours 4 P at 2.28–2.31 Å, 4 Ni at 2.70–2.73 Å, 4 Tb at 3.01–3.08 Å
Ni ×1 at 0.4499 0.0000 0.4363; neighbours 4 P at 2.28–2.31 Å, 4 Ni at 2.70–2.73 Å, 4 Tb at 3.01–3.08 Å
Ni ×1 at 0.9858 0.0000 0.5509; neighbours 4 P at 2.28–2.33 Å, 4 Ni at 2.72 Å, 4 Tb at 3.01–3.05 Å
Ni ×1 at 0.4343 0.5000 0.9861; neighbours 4 P at 2.28–2.33 Å, 4 Ni at 2.70–2.72 Å, 4 Tb at 3.02–3.07 Å
Ni ×1 at 0.5522 0.5000 0.5660; neighbours 4 P at 2.28–2.33 Å, 4 Ni at 2.70–2.73 Å, 4 Tb at 3.01–3.06 Å
Ni ×1 at 0.0139 0.5000 0.4472; neighbours 4 P at 2.28–2.33 Å, 4 Ni at 2.72 Å, 4 Tb at 3.02–3.06 Å
Ni ×1 at 0.8243 0.0000 0.0661; neighbours 4 P at 2.29–2.35 Å, 4 Ni at 2.56–2.69 Å, 3 Tb at 3.01–3.06 Å
Ni ×1 at 0.2422 0.0000 0.1763; neighbours 4 P at 2.25–2.35 Å, 4 Ni at 2.61–2.69 Å, 3 Tb at 3.00–3.06 Å
Ni ×1 at 0.9265 0.0000 0.7495; neighbours 4 P at 2.26–2.35 Å, 5 Ni at 2.45–2.66 Å, 3 Tb at 2.97–3.08 Å
Ni ×1 at 0.1766 0.5000 0.9262; neighbours 4 P at 2.24–2.36 Å, 5 Ni at 2.45–2.65 Å, 3 Tb at 3.00–3.08 Å
Ni ×1 at 0.7503 0.5000 0.8225; neighbours 4 P at 2.24–2.31 Å, 3 Ni at 2.45–2.63 Å, 3 Tb at 2.99–3.03 Å
Ni ×1 at 0.0735 0.5000 0.2512; neighbours 4 P at 2.24–2.32 Å, 3 Ni at 2.43–2.63 Å, 3 Tb at 2.98–3.04 Å
Ni ×1 at 0.7717 0.0000 0.2823; neighbours 3 P at 2.21–2.24 Å, 6 Tb at 2.93 Å
Ni ×1 at 0.5106 0.0000 0.2280; neighbours 3 P at 2.21–2.24 Å, 6 Tb at 2.92–2.95 Å
Ni ×1 at 0.7166 0.0000 0.4881; neighbours 3 P at 2.20–2.24 Å, 6 Tb at 2.93–2.95 Å
Ni ×1 at 0.2280 0.5000 0.7161; neighbours 3 P at 2.21–2.24 Å, 6 Tb at 2.91–2.94 Å
Ni ×1 at 0.4891 0.5000 0.7724; neighbours 3 P at 2.21–2.24 Å, 6 Tb at 2.93 Å
Ni ×1 at 0.2838 0.5000 0.5115; neighbours 3 P at 2.21–2.24 Å, 6 Tb at 2.93 Å
Ni ×1 at 0.6574 0.0000 0.6975; neighbours 4 P at 2.30–2.34 Å, 4 Ni at 2.63–2.73 Å, 4 Tb at 2.99–3.10 Å
Ni ×1 at 0.0398 0.0000 0.3424; neighbours 4 P at 2.31–2.33 Å, 4 Ni at 2.63–2.72 Å, 4 Tb at 3.00–3.11 Å
Ni ×1 at 0.3035 0.0000 0.9608; neighbours 4 P at 2.30–2.32 Å, 4 Ni at 2.65–2.72 Å, 4 Tb at 3.01–3.10 Å
Ni ×1 at 0.3452 0.5000 0.3043; neighbours 4 P at 2.28–2.32 Å, 4 Ni at 2.69–2.73 Å, 4 Tb at 3.01–3.07 Å
Ni ×1 at 0.9600 0.5000 0.6554; neighbours 4 P at 2.29–2.33 Å, 4 Ni at 2.66–2.72 Å, 4 Tb at 3.01–3.09 Å
Ni ×1 at 0.6963 0.5000 0.0409; neighbours 4 P at 2.28–2.33 Å, 4 Ni at 2.69–2.73 Å, 4 Tb at 3.02–3.07 Å
Ni ×1 at 0.0567 0.0000 0.9142; neighbours 3 P at 2.17–2.36 Å, 7 Ni at 2.45–2.78 Å, 1 Tb at 3.12 Å
Ni ×1 at 0.1435 0.5000 0.0572; neighbours 3 P at 2.19–2.33 Å, 5 Ni at 2.45–2.78 Å, 1 Tb at 3.07 Å
Ni ×1 at 0.9150 0.5000 0.8573; neighbours 3 P at 2.17–2.33 Å, 5 Ni at 2.45–2.76 Å, 1 Tb at 3.08 Å
Ni ×1 at 0.9401 0.5000 0.0906; neighbours 3 P at 2.18–2.28 Å, 3 Ni at 2.43–2.56 Å, 1 Tb at 2.95 Å
P ×1 at 0.6663 0.0000 0.3327; neighbours 3 Ni at 2.24 Å, 6 Tb at 2.95 Å
P ×1 at 0.3338 0.5000 0.6668; neighbours 3 Ni at 2.24 Å, 6 Tb at 2.94 Å
P ×1 at 0.9249 0.0000 0.3878; neighbours 5 Ni at 2.21–2.33 Å, 5 Tb at 2.90–3.64 Å
P ×1 at 0.4631 0.0000 0.0750; neighbours 5 Ni at 2.21–2.32 Å, 5 Tb at 2.90–3.63 Å
P ×1 at 0.6122 0.0000 0.5371; neighbours 5 Ni at 2.21–2.34 Å, 5 Tb at 2.90–3.63 Å
P ×1 at 0.0747 0.5000 0.6102; neighbours 5 Ni at 2.22–2.33 Å, 5 Tb at 2.90–3.63 Å
P ×1 at 0.5370 0.5000 0.9255; neighbours 5 Ni at 2.21–2.33 Å, 5 Tb at 2.91–3.62 Å
P ×1 at 0.3890 0.5000 0.4635; neighbours 5 Ni at 2.21–2.33 Å, 5 Tb at 2.90–3.62 Å
P ×1 at 0.9821 0.0000 0.1813; neighbours 6 Ni at 2.28–2.32 Å, 3 Tb at 2.92–3.65 Å
P ×1 at 0.2048 0.0000 0.0235; neighbours 7 Ni at 2.17–2.36 Å, 3 Tb at 2.88–3.74 Å
P ×1 at 0.8193 0.0000 0.8014; neighbours 6 Ni at 2.29–2.33 Å, 3 Tb at 2.94–3.64 Å
P ×1 at 0.0226 0.5000 0.8160; neighbours 7 Ni at 2.17–2.36 Å, 3 Tb at 2.88–3.69 Å
P ×1 at 0.7933 0.5000 0.9761; neighbours 5 Ni at 2.18–2.30 Å, 3 Tb at 2.86–3.69 Å
P ×1 at 0.1833 0.5000 0.2069; neighbours 5 Ni at 2.19–2.30 Å, 3 Tb at 2.86–3.69 Å
P ×1 at 0.7222 0.0000 0.1288; neighbours 5 Ni at 2.21–2.35 Å, 5 Tb at 2.91–3.63 Å
P ×1 at 0.4072 0.0000 0.2785; neighbours 5 Ni at 2.21–2.35 Å, 5 Tb at 2.91–3.62 Å
P ×1 at 0.8696 0.0000 0.5914; neighbours 5 Ni at 2.20–2.30 Å, 5 Tb at 2.90–3.65 Å
P ×1 at 0.2780 0.5000 0.8695; neighbours 5 Ni at 2.21–2.31 Å, 5 Tb at 2.89–3.67 Å
P ×1 at 0.5920 0.5000 0.7219; neighbours 5 Ni at 2.21–2.30 Å, 5 Tb at 2.90–3.63 Å
P ×1 at 0.1307 0.5000 0.4086; neighbours 5 Ni at 2.21–2.31 Å, 5 Tb at 2.89–3.66 Å
Volume 217.5 Å³ per formula unit, formation energy -1503 kJ/mol

---

### La
Space group P6_3/mmc (No. 194), 4 atoms in the conventional cell
Cell: a = 3.765 Å, c = 12.160 Å
La ×2 at 0.0000 0.0000 0.0000; neighbours 12 La at 3.74–3.76 Å
La ×2 at 0.3333 0.6667 0.2500; neighbours 12 La at 3.74–3.76 Å
Volume 37.3 Å³ per formula unit, formation energy 0 kJ/mol

---

### Tm6WO12
Space group R-3 (No. 148), 57 atoms in the conventional cell
Cell: a = 9.631 Å, c = 9.178 Å
Tm ×18 at 0.4536 0.0784 0.6892; neighbours 7 O at 2.15–2.64 Å
W ×3 at 0.3333 0.6667 0.6667; neighbours 6 O at 1.93 Å
O ×18 at 0.2955 0.8138 0.7799; neighbours 1 W at 1.93 Å, 3 Tm at 2.32–2.64 Å
O ×18 at 0.4754 0.1105 0.9337; neighbours 4 Tm at 2.15–2.26 Å
Volume 245.8 Å³ per formula unit, formation energy -6700 kJ/mol

---

### Zr7V5N2
Space group Imma (No. 74), 56 atoms in the conventional cell
Cell: a = 8.649 Å, b = 8.685 Å, c = 12.234 Å
Zr ×4 at 0.0000 0.2500 0.3099; neighbours 2 N at 2.28 Å, 6 V at 2.88–3.18 Å, 8 Zr at 3.21–3.25 Å
Zr ×4 at 0.0000 0.2500 0.9404; neighbours 2 N at 2.29 Å, 4 V at 3.01–3.36 Å, 10 Zr at 3.18–3.28 Å
Zr ×16 at 0.6865 0.9334 0.6242; neighbours 2 N at 2.28 Å, 5 V at 2.89–3.25 Å, 9 Zr at 3.19–3.28 Å
Zr ×4 at 0.2500 0.2500 0.7500; neighbours 6 V at 2.70–2.73 Å, 8 Zr at 3.18–4.32 Å
V ×8 at 0.8461 0.2500 0.5373; neighbours 5 V at 2.59–2.74 Å, 7 Zr at 2.73–3.25 Å
V ×8 at 0.0000 0.0817 0.6927; neighbours 4 V at 2.46–2.92 Å, 8 Zr at 2.70–3.36 Å
V ×4 at 0.5000 0.0000 0.0000; neighbours 6 V at 2.46–2.59 Å, 6 Zr at 3.16–3.18 Å
N ×4 at 0.2500 0.2500 0.2500; neighbours 6 Zr at 2.28 Å
N ×4 at 0.5000 0.0000 0.5000; neighbours 6 Zr at 2.29 Å
Volume 229.7 Å³ per formula unit, formation energy -719 kJ/mol

---

### PdHg
Space group P2_13 (No. 198), 8 atoms in the conventional cell
Cell: a = 5.172 Å
Hg ×4 at 0.3441 0.1559 0.8441; neighbours 7 Pd at 2.76–2.78 Å, 6 Hg at 3.20 Å
Pd ×4 at 0.6537 0.8463 0.1537; neighbours 7 Hg at 2.76–2.78 Å, 6 Pd at 3.19 Å
Volume 34.6 Å³ per formula unit, formation energy -50 kJ/mol

---

### DyPdGe
Space group Imm2 (No. 44), 36 atoms in the conventional cell
Cell: a = 4.357 Å, b = 20.773 Å, c = 7.522 Å
Dy ×2 at 0.5000 0.0000 0.0334; neighbours 6 Pd at 3.08 Å, 6 Ge at 3.08–3.15 Å, 6 Dy at 3.52–4.36 Å
Dy ×4 at 0.5000 0.3336 0.0350; neighbours 6 Pd at 2.93–3.17 Å, 6 Ge at 3.00–3.21 Å, 6 Dy at 3.50–4.36 Å
Dy ×2 at 0.5000 0.5000 0.9526; neighbours 6 Ge at 2.97 Å, 6 Pd at 3.18–3.21 Å, 6 Dy at 3.51–4.36 Å
Dy ×4 at 0.5000 0.1673 0.9585; neighbours 6 Pd at 3.01–3.11 Å, 6 Ge at 3.04–3.17 Å, 6 Dy at 3.50–4.36 Å
Ge ×4 at 0.5000 0.0650 0.6544; neighbours 3 Pd at 2.53–2.59 Å, 1 Ge at 2.70 Å, 6 Dy at 2.98–3.16 Å
Ge ×4 at 0.5000 0.2351 0.3367; neighbours 4 Pd at 2.53–2.72 Å, 6 Dy at 3.00–3.17 Å
Ge ×4 at 0.5000 0.4052 0.6566; neighbours 4 Pd at 2.54–2.87 Å, 6 Dy at 2.97–3.21 Å
Pd ×4 at 0.5000 0.1039 0.3277; neighbours 4 Ge at 2.54–2.72 Å, 6 Dy at 2.98–3.21 Å
Pd ×4 at 0.5000 0.2668 0.6659; neighbours 4 Ge at 2.53–2.87 Å, 6 Dy at 3.01–3.17 Å
Pd ×4 at 0.5000 0.4277 0.3246; neighbours 3 Ge at 2.53 Å, 6 Dy at 2.93–3.18 Å, 1 Pd at 3.00 Å
Volume 56.7 Å³ per formula unit, formation energy -313 kJ/mol

---

### Cs2RbGaCl6
Space group Fm-3m (No. 225), 40 atoms in the conventional cell
Cell: a = 10.754 Å
Cs ×8 at 0.2500 0.7500 0.2500; neighbours 12 Cl at 3.82 Å
Rb ×4 at 0.5000 0.0000 0.0000; neighbours 6 Cl at 3.03 Å
Ga ×4 at 0.0000 0.5000 0.5000; neighbours 6 Cl at 2.35 Å
Cl ×24 at 0.2186 0.5000 0.5000; neighbours 1 Ga at 2.35 Å, 1 Rb at 3.03 Å, 4 Cs at 3.82 Å
Volume 310.9 Å³ per formula unit, formation energy -1897 kJ/mol